Crystal structures (calculated, ±5 kJ/mol per atom)

### Mg6GaB
Space group Amm2 (No. 38), 16 atoms in the conventional cell
Cell: a = 3.923 Å, b = 8.137 Å, c = 9.629 Å
Mg ×4 at 0.5000 0.7347 0.1113; neighbours 1 B at 2.49 Å, 2 Ga at 2.76 Å, 8 Mg at 2.92–3.23 Å
Mg ×2 at 0.5000 0.5000 0.8610; neighbours 2 Ga at 2.83 Å, 10 Mg at 2.97–3.28 Å
Mg ×4 at 0.0000 0.8224 0.8664; neighbours 2 B at 2.68 Å, 9 Mg at 2.89–3.48 Å, 1 Ga at 3.17 Å
Mg ×2 at 0.0000 0.5000 0.6289; neighbours 2 B at 2.42 Å, 10 Mg at 2.91–3.48 Å
Ga ×2 at 0.0000 0.5000 0.0733; neighbours 8 Mg at 2.76–3.17 Å
B ×2 at 0.5000 0.5000 0.4815; neighbours 8 Mg at 2.42–2.68 Å
Volume 153.7 Å³ per formula unit, formation energy 120 kJ/mol

---

### Mg14GaB
Space group P1 (No. 1), 16 atoms in the conventional cell
Cell: a = 5.992 Å, b = 6.248 Å, c = 10.031 Å, α = 85.51 °, β = 79.28 °, γ = 68.52 °
Mg ×1 at 0.3642 0.6073 0.8881; neighbours 1 B at 2.47 Å, 9 Mg at 2.92–3.31 Å
Mg ×1 at 0.0474 0.6598 0.3418; neighbours 1 Ga at 2.87 Å, 11 Mg at 3.01–3.43 Å
Mg ×1 at 0.8515 0.6604 0.8519; neighbours 1 B at 2.39 Å, 10 Mg at 2.90–3.49 Å
Mg ×1 at 0.5656 0.5571 0.3945; neighbours 9 Mg at 3.05–3.28 Å, 2 Ga at 3.09–3.23 Å
Mg ×1 at 0.2270 0.1447 0.8686; neighbours 1 B at 2.64 Å, 11 Mg at 2.96–3.52 Å
Mg ×1 at 0.0466 0.1413 0.3759; neighbours 2 Ga at 3.05–3.08 Å, 7 Mg at 3.05–3.23 Å
Mg ×1 at 0.6755 0.8419 0.6004; neighbours 1 Ga at 2.77 Å, 8 Mg at 2.90–3.52 Å
Mg ×1 at 0.9052 0.9634 0.0667; neighbours 1 B at 2.47 Å, 9 Mg at 2.92–3.29 Å, 1 Ga at 3.04 Å
Mg ×1 at 0.2527 0.3284 0.5822; neighbours 10 Mg at 3.01–3.49 Å, 1 Ga at 3.02 Å
Mg ×1 at 0.4434 0.3433 0.1399; neighbours 1 B at 2.41 Å, 1 Ga at 2.76 Å, 8 Mg at 2.92–3.28 Å
Mg ×1 at 0.7509 0.2527 0.7173; neighbours 1 B at 2.41 Å, 8 Mg at 2.93–3.50 Å
Mg ×1 at 0.9192 0.4383 0.1185; neighbours 1 B at 2.37 Å, 10 Mg at 2.94–3.25 Å
Mg ×1 at 0.1796 0.8274 0.6262; neighbours 11 Mg at 2.97–3.43 Å
Mg ×1 at 0.4234 0.8563 0.1324; neighbours 1 Ga at 3.03 Å, 11 Mg at 3.10–3.40 Å
Ga ×1 at 0.5956 0.0410 0.3485; neighbours 10 Mg at 2.76–3.23 Å
B ×1 at 0.7523 0.3367 0.9470; neighbours 7 Mg at 2.37–2.64 Å
Volume 343.3 Å³ per formula unit, formation energy 162 kJ/mol

---

### Mg14GaBO16
Space group Pmm2 (No. 25), 32 atoms in the conventional cell
Cell: a = 8.444 Å, b = 8.485 Å, c = 4.158 Å
Mg ×1 at 0.0000 0.5000 0.0047; neighbours 6 O at 1.95–2.16 Å
Mg ×1 at 0.5000 0.5000 0.0058; neighbours 6 O at 2.06–2.16 Å
Mg ×2 at 0.2421 0.0000 0.5091; neighbours 6 O at 2.09–2.19 Å
Mg ×2 at 0.2480 0.5000 0.5056; neighbours 6 O at 2.08–2.16 Å
Mg ×2 at 0.0000 0.2524 0.5052; neighbours 6 O at 2.08–2.28 Å
Mg ×2 at 0.5000 0.2509 0.5061; neighbours 6 O at 2.08–2.13 Å
Mg ×4 at 0.2440 0.2498 0.0055; neighbours 6 O at 2.07–2.16 Å
Ga ×1 at 0.5000 0.0000 0.0073; neighbours 6 O at 1.86–2.09 Å
B ×1 at 0.0000 0.0000 0.0016; neighbours 1 O at 1.32 Å
O ×2 at 0.0000 0.2701 0.0040; neighbours 5 Mg at 1.95–2.09 Å
O ×2 at 0.5000 0.2460 0.0061; neighbours 5 Mg at 2.08–2.16 Å, 1 Ga at 2.09 Å
O ×4 at 0.2481 0.2459 0.5060; neighbours 6 Mg at 2.08–2.16 Å
O ×1 at 0.0000 0.0000 0.3196; neighbours 1 B at 1.32 Å, 4 Mg at 2.19–2.28 Å
O ×1 at 0.5000 0.0000 0.5072; neighbours 2 Ga at 2.08 Å, 4 Mg at 2.13–2.18 Å
O ×1 at 0.0000 0.5000 0.5047; neighbours 6 Mg at 2.08–2.10 Å
O ×1 at 0.5000 0.5000 0.5057; neighbours 6 Mg at 2.08–2.13 Å
O ×2 at 0.2801 0.0000 0.0070; neighbours 1 Ga at 1.86 Å, 4 Mg at 2.09–2.14 Å
O ×2 at 0.2561 0.5000 0.0056; neighbours 6 Mg at 2.06–2.16 Å
Volume 297.9 Å³ per formula unit, formation energy -8782 kJ/mol

---

### Mg6GaBO8
Space group Amm2 (No. 38), 32 atoms in the conventional cell
Cell: a = 8.581 Å, b = 5.999 Å, c = 5.833 Å
Mg ×2 at 0.0000 0.0000 0.4636; neighbours 6 O at 2.01–2.46 Å
Mg ×2 at 0.5000 0.0000 0.4906; neighbours 6 O at 2.09–2.19 Å
Mg ×8 at 0.2375 0.2516 0.7392; neighbours 6 O at 2.09–2.25 Å
Ga ×2 at 0.5000 0.0000 0.9896; neighbours 6 O at 1.85–2.10 Å
B ×2 at 0.0000 0.0000 0.9856; neighbours 2 O at 1.42 Å
O ×4 at 0.2849 0.0000 0.9879; neighbours 1 Ga at 1.85 Å, 4 Mg at 2.13 Å
O ×4 at 0.2454 0.0000 0.4917; neighbours 6 Mg at 2.09–2.19 Å
O ×4 at 0.0000 0.6879 0.3382; neighbours 1 B at 1.42 Å, 4 Mg at 2.01–2.46 Å
O ×4 at 0.5000 0.2514 0.7392; neighbours 2 Ga at 2.08 Å, 4 Mg at 2.09–2.25 Å
Volume 150.1 Å³ per formula unit, formation energy -4022 kJ/mol

---

Crystal structures (±1.2 kcal/mol per atom)

GaBN2
Space group P-4m2 (No. 115), 4 atoms in the conventional cell
Cell: a = 2.822 Å, c = 4.205 Å
Ga ×1 at 0.5000 0.5000 0.5000
B ×1 at 0.0000 0.0000 0.0000
N ×2 at 0.5000 0.0000 0.7993
Volume 33.5 Å³ per formula unit, formation energy -59 kcal/mol
Same arrangement of atoms: ZnHgTe2, MgGeP2, ZnCdSe2, AlBN2

Na3GaB4O9
Space group P2_1/m (No. 11), 34 atoms in the conventional cell
Cell: a = 6.197 Å, b = 8.657 Å, c = 6.776 Å, β = 99.22 °
Na ×4 at 0.7472 0.4660 0.8233
Na ×2 at 0.5766 0.7500 0.5057
Ga ×2 at 0.7913 0.7500 0.1344
B ×2 at 0.9837 0.7500 0.7800
B ×2 at 0.8777 0.2500 0.5281
B ×4 at 0.7545 0.4553 0.2808
O ×4 at 0.8844 0.3920 0.1551
O ×2 at 0.9326 0.7500 0.5658
O ×2 at 0.9254 0.2500 0.7418
O ×4 at 0.7353 0.3893 0.4609
O ×2 at 0.7816 0.7500 0.8639
O ×4 at 0.6365 0.9134 0.2201
Volume 179.4 Å³ per formula unit, formation energy -1012 kcal/mol

Ni12GaB8
Space group Cmce (No. 64), 252 atoms in the conventional cell
Cell: a = 10.551 Å, b = 14.481 Å, c = 14.512 Å
Ga ×8 at 0.5000 0.7695 0.7371
Ga ×4 at 0.5000 0.5000 0.5000
Ni ×16 at 0.1665 0.1328 0.5023
Ni ×16 at 0.3658 0.2375 0.6041
Ni ×16 at 0.1663 0.0094 0.6327
Ni ×16 at 0.6312 0.9198 0.7192
Ni ×8 at 0.5000 0.9278 0.5757
Ni ×8 at 0.5000 0.8825 0.8689
Ni ×16 at 0.6328 0.7850 0.5875
Ni ×8 at 0.5000 0.6384 0.6255
Ni ×8 at 0.7500 0.7660 0.7500
Ni ×16 at 0.1352 0.1133 0.7675
Ni ×16 at 0.3662 0.0711 0.5670
B ×8 at 0.5000 0.5262 0.8271
B ×16 at 0.7975 0.8636 0.6512
B ×16 at 0.2105 0.1557 0.6420
B ×8 at 0.5000 0.6734 0.9808
B ×8 at 0.2286 0.0000 0.5000
B ×16 at 0.6911 0.9262 0.5782
B ×8 at 0.5000 0.5108 0.7067
B ×8 at 0.5000 0.7940 0.9976
B ×8 at 0.5000 0.6439 0.8615
Volume 184.8 Å³ per formula unit, formation energy -138 kcal/mol

Ni27Ga3B14
Space group P2_1/m (No. 11), 88 atoms in the conventional cell
Cell: a = 8.614 Å, b = 10.679 Å, c = 8.804 Å, β = 90.81 °
Ga ×2 at 0.7215 0.2500 0.8286
Ga ×2 at 0.1399 0.2500 0.6653
Ga ×2 at 0.8923 0.2500 0.2543
Ni ×2 at 0.6255 0.2500 0.1311
Ni ×2 at 0.2080 0.2500 0.3253
Ni ×2 at 0.4315 0.2500 0.7414
Ni ×2 at 0.0266 0.2500 0.9291
Ni ×2 at 0.7922 0.2500 0.5234
Ni ×4 at 0.6099 0.1133 0.3709
Ni ×4 at 0.8249 0.0998 0.0165
Ni ×4 at 0.0368 0.1080 0.4627
Ni ×4 at 0.2623 0.1207 0.9180
Ni ×4 at 0.9074 0.1065 0.7243
Ni ×4 at 0.0875 0.1012 0.1488
Ni ×4 at 0.5418 0.0933 0.9289
Ni ×4 at 0.3430 0.1174 0.5185
Ni ×4 at 0.8387 0.0064 0.2853
Ni ×4 at 0.6155 0.0842 0.6501
Ni ×4 at 0.3895 0.1187 0.1853
B ×2 at 0.4228 0.2500 0.9977
B ×2 at 0.4437 0.2500 0.3544
B ×2 at 0.2269 0.2500 0.0873
B ×2 at 0.5440 0.2500 0.5334
B ×4 at 0.2182 0.0522 0.3297
B ×4 at 0.8104 0.0517 0.5112
B ×4 at 0.3979 0.0614 0.7339
B ×4 at 0.9641 0.9465 0.0813
B ×4 at 0.6323 0.0566 0.1385
Volume 404.9 Å³ per formula unit, formation energy -322 kcal/mol